ECrO2, E = Cu, Ag and Au, space group R-3m (No. 166) (calculated, ±0.03 eV/atom)

- CuCrO2: a 2.968 Å, c 17.050 Å, volume per formula unit 43.4 Å³, E–O distance 1.84 Å, formation energy from the elements -1.764 eV/atom
- AgCrO2: a 2.976 Å, c 18.440 Å, volume per formula unit 47.2 Å³, E–O distance 2.08 Å, formation energy from the elements -1.614 eV/atom
- AuCrO2: a 2.988 Å, c 18.249 Å, volume per formula unit 47.0 Å³, E–O distance 2.06 Å, formation energy from the elements -1.508 eV/atom

* * *

QEuO2, Q = Ca, Sr and Ba, space group R-3m (No. 166) (±3 kJ/mol per atom)

| compound | a (Å) | c (Å) | volume per formula unit (Å³) | Q–O distance (Å) | formation energy from the elements (kJ/mol) |
| --- | --- | --- | --- | --- | --- |
| CaEuO2 | 3.496 | 17.211 | 60.7 | 2.43 | -1218 |
| SrEuO2 | 3.622 | 17.736 | 67.2 | 2.57 | -1187 |
| BaEuO2 | 3.739 | 18.418 | 74.3 | 2.72 | -1139 |

* * *

TGaO2, T = Cu, Ag and Au, space group P6_3/mmc (No. 194)

| compound | a (Å) | c (Å) | volume per formula unit (Å³) | T–O distance (Å) | energy of formation (kJ/mol) |
| --- | --- | --- | --- | --- | --- |
| CuGaO2 | 2.964 | 11.398 | 43.4 | 1.85 | -649 |
| AgGaO2 | 2.977 | 12.305 | 47.2 | 2.08 | -589 |
| AuGaO2 | 2.985 | 12.222 | 47.2 | 2.07 | -545 |

* * *

LaTO3, T = Cr, Fe, Co and Cu, space group R-3c (No. 167)

- LaCrO3: a 5.521 Å, c 13.196 Å, volume per formula unit 58.1 Å³, T–O distance 1.97 Å, formation energy from the elements -1529 kJ/mol
- LaFeO3: a 5.570 Å, c 13.334 Å, volume per formula unit 59.7 Å³, T–O distance 1.99 Å, formation energy from the elements -1367 kJ/mol
- LaCoO3: a 5.417 Å, c 12.899 Å, volume per formula unit 54.6 Å³, T–O distance 1.92 Å, formation energy from the elements -1231 kJ/mol
- LaCuO3: a 5.472 Å, c 13.113 Å, volume per formula unit 56.7 Å³, T–O distance 1.94 Å, formation energy from the elements -1077 kJ/mol